# Crystal structures (computed, from a machine-learned potential, ±1.2 kcal/mol per atom)

### SmCoGa2
Space group Cmmm (No. 65), 16 atoms in the conventional cell
Cell: a = 4.117 Å, b = 17.729 Å, c = 4.014 Å
Sm ×4 at 0.0000 0.8573 0.0000; neighbours 10 Ga at 3.10–3.32 Å, 4 Co at 3.12 Å, 6 Sm at 4.01–4.33 Å
Ga ×2 at 0.0000 0.0000 0.5000; neighbours 4 Co at 2.44 Å, 4 Ga at 2.87 Å, 4 Sm at 3.23 Å
Ga ×2 at 0.0000 0.5000 0.0000; neighbours 4 Co at 2.40 Å, 4 Ga at 2.87 Å, 4 Sm at 3.26 Å
Ga ×4 at 0.0000 0.7083 0.5000; neighbours 1 Co at 2.38 Å, 2 Ga at 2.53 Å, 6 Sm at 3.10–3.32 Å
Co ×4 at 0.0000 0.5738 0.5000; neighbours 5 Ga at 2.38–2.44 Å, 1 Co at 2.62 Å, 4 Sm at 3.12 Å
Volume 73.2 Å³ per formula unit, formation energy -56 kcal/mol

### Ba3Sr3Sb2N2
Space group P6_3/mmc (No. 194), 20 atoms in the conventional cell
Cell: a = 7.409 Å, c = 12.517 Å
Ba ×6 at 0.1718 0.3437 0.2500; neighbours 2 N at 2.68 Å, 4 Sb at 3.71–3.83 Å
Sr ×6 at 0.5000 0.0000 0.0000; neighbours 2 N at 2.57 Å, 4 Sb at 3.70–3.79 Å
Sb ×2 at 0.0000 0.0000 0.0000; neighbours 6 Sr at 3.70 Å, 6 Ba at 3.83 Å
Sb ×2 at 0.3333 0.6667 0.7500; neighbours 6 Ba at 3.71 Å, 6 Sr at 3.79 Å
N ×4 at 0.3333 0.6667 0.1145; neighbours 3 Sr at 2.57 Å, 3 Ba at 2.68 Å
Volume 297.6 Å³ per formula unit, formation energy -240 kcal/mol

### Na9Cu2O7
Space group P2_12_12_1 (No. 19), 72 atoms in the conventional cell
Cell: a = 9.480 Å, b = 9.630 Å, c = 10.238 Å
Na ×4 at 0.0151 0.2854 0.3380; neighbours 5 O at 2.31–2.92 Å
Na ×4 at 0.0441 0.7725 0.6613; neighbours 4 O at 2.36–2.52 Å
Na ×4 at 0.0911 0.0507 0.5789; neighbours 5 O at 2.26–2.64 Å
Na ×4 at 0.1067 0.5999 0.3998; neighbours 4 O at 2.25–2.95 Å
Na ×4 at 0.1611 0.5092 0.7280; neighbours 5 O at 2.21–2.91 Å
Na ×4 at 0.1663 0.0370 0.2835; neighbours 5 O at 2.26–2.68 Å
Na ×4 at 0.1962 0.1637 0.0051; neighbours 5 O at 2.22–2.55 Å
Na ×4 at 0.2000 0.6698 0.9773; neighbours 6 O at 2.34–2.86 Å
Na ×4 at 0.2336 0.2304 0.7289; neighbours 6 O at 2.27–2.74 Å
Cu ×4 at 0.0553 0.9249 0.9280; neighbours 3 O at 1.83–1.87 Å
Cu ×4 at 0.0973 0.4048 0.1000; neighbours 4 O at 1.87–1.95 Å
O ×4 at 0.0734 0.2836 0.5573; neighbours 1 Cu at 1.83 Å, 6 Na at 2.26–2.91 Å
O ×4 at 0.0854 0.8382 0.4266; neighbours 1 Cu at 1.87 Å, 7 Na at 2.22–2.92 Å
O ×4 at 0.0870 0.0656 0.8115; neighbours 1 Cu at 1.83 Å, 6 Na at 2.27–2.56 Å
O ×4 at 0.1104 0.5788 0.1814; neighbours 1 Cu at 1.88 Å, 6 Na at 2.25–2.68 Å
O ×4 at 0.1468 0.4086 0.9211; neighbours 1 Cu at 1.89 Å, 7 Na at 2.21–2.74 Å
O ×4 at 0.1560 0.9360 0.0844; neighbours 1 Cu at 1.87 Å, 7 Na at 2.26–2.95 Å
O ×4 at 0.2165 0.2900 0.2112; neighbours 1 Cu at 1.95 Å, 6 Na at 2.26–2.86 Å
Volume 233.7 Å³ per formula unit, formation energy -526 kcal/mol

### Na3AuCl6
Space group Fm-3m (No. 225), 40 atoms in the conventional cell
Cell: a = 10.115 Å
Na ×8 at 0.2500 0.2500 0.7500
Na ×4 at 0.0000 0.5000 0.0000; neighbours 6 Cl at 2.62 Å
Au ×4 at 0.5000 0.5000 0.0000; neighbours 6 Cl at 2.44 Å
Cl ×24 at 0.2414 0.0000 0.0000; neighbours 1 Au at 2.44 Å, 1 Na at 2.62 Å
Volume 258.8 Å³ per formula unit, formation energy -259 kcal/mol
Same arrangement of atoms: Na3DyCl6, Na3AuF6, Na3SbF6, Na3SmCl6

# Crystal structures (±0.05 eV/atom)

### Fe6Ge2C23O23
Space group P-1 (No. 2), 108 atoms in the conventional cell
Cell: a = 9.019 Å, b = 13.592 Å, c = 14.351 Å, α = 67.26 °, β = 83.03 °, γ = 82.70 °
Fe ×2 at 0.6330 0.4940 0.1620; neighbours 4 C at 1.79–1.82 Å, 1 Ge at 2.45 Å, 1 Fe at 2.80 Å
Fe ×2 at 0.7127 0.8144 0.1402; neighbours 4 C at 1.79–1.98 Å, 2 Ge at 2.43 Å, 1 Fe at 2.63 Å
Fe ×2 at 0.0112 0.1158 0.6614; neighbours 4 C at 1.79–1.82 Å, 1 Ge at 2.37 Å, 1 Fe at 2.79 Å
Fe ×2 at 0.6136 0.7077 0.3282; neighbours 4 C at 1.79–2.01 Å, 2 Ge at 2.42 Å, 1 Fe at 2.63 Å
Fe ×2 at 0.0822 0.5241 0.7713; neighbours 4 C at 1.79–1.82 Å, 1 Ge at 2.37 Å, 1 Fe at 2.80 Å
Fe ×2 at 0.7199 0.0152 0.3177; neighbours 4 C at 1.79–1.82 Å, 1 Ge at 2.39 Å, 1 Fe at 2.79 Å
Ge ×2 at 0.2662 0.3800 0.7828; neighbours 4 Fe at 2.37–2.45 Å
Ge ×2 at 0.7676 0.8555 0.2823; neighbours 4 Fe at 2.37–2.43 Å
C ×2 at 0.0755 0.1910 0.5314; neighbours 1 O at 1.14 Å, 1 Fe at 1.81 Å
C ×2 at 0.7585 0.6378 0.4134; neighbours 1 O at 1.15 Å, 1 Fe at 1.81 Å
C ×2 at 0.2320 0.8852 0.6384; neighbours 1 O at 1.14 Å, 1 Fe at 1.81 Å
C ×2 at 0.5051 0.7992 0.2047; neighbours 1 O at 1.17 Å, 2 Fe at 1.98–2.01 Å
C ×2 at 0.6643 0.9561 0.0828; neighbours 1 O at 1.14 Å, 1 Fe at 1.80 Å
C ×2 at 0.5077 0.3981 0.6294; neighbours 1 O at 1.14 Å, 1 Fe at 1.79 Å
C ×2 at 0.4334 0.5894 0.7101; neighbours 1 O at 1.14 Å, 1 Fe at 1.82 Å
C ×2 at 0.0403 0.6497 0.7912; neighbours 1 O at 1.14 Å, 1 Fe at 1.82 Å
C ×2 at 0.4618 0.5795 0.1369; neighbours 1 O at 1.14 Å, 1 Fe at 1.79 Å
C ×2 at 0.9100 0.5180 0.7245; neighbours 1 O at 1.14 Å, 1 Fe at 1.79 Å
C ×2 at 0.6533 0.9361 0.4461; neighbours 1 O at 1.14 Å, 1 Fe at 1.81 Å
C ×2 at 0.7965 0.0916 0.1905; neighbours 1 O at 1.14 Å, 1 Fe at 1.82 Å
C ×2 at 0.9026 0.2341 0.6654; neighbours 1 O at 1.14 Å, 1 Fe at 1.79 Å
C ×2 at 0.5321 0.0473 0.2794; neighbours 1 O at 1.14 Å, 1 Fe at 1.79 Å
C ×2 at 0.6626 0.7960 0.0311; neighbours 1 O at 1.14 Å, 1 Fe at 1.79 Å
C ×2 at 0.9870 0.5620 0.1036; neighbours 1 O at 1.14 Å, 1 Fe at 1.81 Å
C ×2 at 0.0595 0.9564 0.2082; neighbours 1 O at 1.14 Å, 1 Fe at 1.82 Å
C ×2 at 0.5120 0.2207 0.6085; neighbours 1 O at 1.14 Å, 1 Fe at 1.79 Å
C ×2 at 0.1604 0.5814 0.6414; neighbours 1 O at 1.14 Å, 1 Fe at 1.81 Å
C ×2 at 0.7130 0.5559 0.0332; neighbours 1 O at 1.14 Å, 1 Fe at 1.81 Å
C ×2 at 0.3852 0.6213 0.8679; neighbours 1 O at 1.14 Å, 1 Fe at 1.81 Å
C ×2 at 0.0851 0.9670 0.3815; neighbours 1 O at 1.14 Å, 1 Fe at 1.82 Å
C ×2 at 0.9151 0.8046 0.1156; neighbours 1 O at 1.14 Å, 1 Fe at 1.81 Å
O ×2 at 0.1511 0.4079 0.5321; neighbours 1 C at 1.15 Å
O ×2 at 0.6180 0.1698 0.8158; neighbours 1 C at 1.17 Å
O ×2 at 0.5862 0.4649 0.5929; neighbours 1 C at 1.14 Å
O ×2 at 0.4053 0.6930 0.8861; neighbours 1 C at 1.14 Å
O ×2 at 0.1126 0.9998 0.1288; neighbours 1 C at 1.14 Å
O ×2 at 0.3940 0.1081 0.4727; neighbours 1 C at 1.14 Å
O ×2 at 0.4803 0.6489 0.6350; neighbours 1 C at 1.14 Å
O ×2 at 0.9576 0.2004 0.9014; neighbours 1 C at 1.14 Å
O ×2 at 0.3528 0.6336 0.1188; neighbours 1 C at 1.14 Å
O ×2 at 0.9619 0.3848 0.9736; neighbours 1 C at 1.14 Å
O ×2 at 0.3677 0.2079 0.0423; neighbours 1 C at 1.14 Å
O ×2 at 0.7973 0.3825 0.4421; neighbours 1 C at 1.14 Å
O ×2 at 0.8586 0.9804 0.5902; neighbours 1 C at 1.14 Å
O ×2 at 0.0089 0.7288 0.8020; neighbours 1 C at 1.14 Å
O ×2 at 0.8942 0.7596 0.5519; neighbours 1 C at 1.14 Å
O ×2 at 0.1616 0.6890 0.3318; neighbours 1 C at 1.14 Å
O ×2 at 0.8406 0.1443 0.1113; neighbours 1 C at 1.14 Å
O ×2 at 0.2034 0.8222 0.6106; neighbours 1 C at 1.14 Å
O ×2 at 0.5879 0.9337 0.7443; neighbours 1 C at 1.14 Å
O ×2 at 0.2456 0.4113 0.0507; neighbours 1 C at 1.14 Å
O ×2 at 0.7969 0.5207 0.6953; neighbours 1 C at 1.14 Å
O ×2 at 0.6276 0.0447 0.0415; neighbours 1 C at 1.14 Å
O ×2 at 0.6034 0.1784 0.5710; neighbours 1 C at 1.14 Å
Volume 802.1 Å³ per formula unit, formation energy -0.730 eV/atom

### DyGe
Space group Cmcm (No. 63), 8 atoms in the conventional cell
Cell: a = 4.228 Å, b = 10.622 Å, c = 3.942 Å
Dy ×4 at 0.5000 0.3616 0.2500; neighbours 7 Ge at 2.94–3.17 Å, 10 Dy at 3.54–4.23 Å
Ge ×4 at 0.5000 0.0846 0.2500; neighbours 2 Ge at 2.67 Å, 7 Dy at 2.94–3.17 Å
Volume 44.3 Å³ per formula unit, formation energy -0.974 eV/atom

### NbW
Space group Cmmm (No. 65), 4 atoms in the conventional cell
Cell: a = 3.210 Å, b = 4.542 Å, c = 4.562 Å
Nb ×2 at 0.5000 0.5000 0.0000; neighbours 6 Nb at 2.78–3.21 Å, 8 W at 2.79–3.22 Å
W ×2 at 0.5000 0.0000 0.5000; neighbours 6 W at 2.78–3.21 Å, 8 Nb at 2.79–3.22 Å
Volume 33.3 Å³ per formula unit, formation energy -0.033 eV/atom